# Crystal structures (calculated, machine-learned potential, ±0.05 eV per atom)

### Tl2Ba2Zn2Ni3O10
Space group Imm2 (No. 44), 38 atoms in the conventional cell
Cell: a = 3.536 Å, b = 3.630 Å, c = 40.928 Å
Ba ×2 at 0.5000 0.0000 0.3528
Ba ×2 at 0.0000 0.5000 0.1459
Tl ×2 at 0.0000 0.5000 0.2789
Tl ×2 at 0.5000 0.0000 0.2206
Zn ×2 at 0.0000 0.5000 0.0430
Zn ×2 at 0.5000 0.0000 0.4565
Ni ×2 at 0.5000 0.0000 0.0831
Ni ×2 at 0.0000 0.5000 0.4154
Ni ×2 at 0.0000 0.5000 0.4987
O ×2 at 0.0000 0.0000 0.1042
O ×2 at 0.5000 0.0000 0.1718
O ×2 at 0.5000 0.5000 0.0655
O ×2 at 0.0000 0.5000 0.2281
O ×2 at 0.0000 0.0000 0.4803
O ×2 at 0.0000 0.0000 0.3965
O ×2 at 0.0000 0.5000 0.3280
O ×2 at 0.5000 0.5000 0.4360
O ×2 at 0.5000 0.0000 0.2717
O ×2 at 0.0000 0.0000 0.0210
Volume 262.7 Å³ per formula unit, formation energy -28.27 eV per formula unit

---

### Ti3Sn
Space group P6_3/mmc (No. 194), 8 atoms in the conventional cell
Cell: a = 5.883 Å, c = 4.747 Å
Ti ×6 at 0.1654 0.3309 0.2500
Sn ×2 at 0.6667 0.3333 0.2500
Volume 71.1 Å³ per formula unit, formation energy -1.45 eV per formula unit

---

### Na6Y6Ta2Si5S7O48
Space group P1 (No. 1), 222 atoms in the conventional cell
Cell: a = 8.986 Å, b = 15.291 Å, c = 23.130 Å, α = 91.35 °, β = 90.09 °, γ = 90.02 °
Na: neighbours 5 to 8 O at 2.28–3.04 Å
Y: neighbours 6 to 7 O at 2.03–2.91 Å
Ta: neighbours 6 O at 1.81–2.21 Å
Si: neighbours 4 O at 1.57–1.77 Å
S: neighbours 4 O at 1.44–1.54 Å
O: neighbours 0 to 1 Si at 1.57–1.77 Å, 0 to 2 Y at 2.03–2.91 Å, 0 to 1 S at 1.44–1.54 Å, 0 to 3 Na at 2.28–3.04 Å, 0 to 1 Ta at 1.81–2.21 Å
Volume 1059.1 Å³ per formula unit, formation energy -195.29 eV per formula unit

---

### YbAg
Space group Pnma (No. 62), 8 atoms in the conventional cell
Cell: a = 7.545 Å, b = 4.633 Å, c = 5.957 Å
Yb ×4 at 0.3207 0.2500 0.8645
Ag ×4 at 0.0375 0.7500 0.8650
Volume 52.1 Å³ per formula unit, formation energy -0.54 eV per formula unit